Crystal structures (computed, ±0.05 eV/atom)

### RbAl6H20N5F24
Space group P1 (No. 1), 56 atoms in the conventional cell
Cell: a = 5.006 Å, b = 5.078 Å, c = 23.930 Å, α = 95.58 °, β = 92.91 °, γ = 91.17 °
Rb ×1 at 0.3865 0.2255 0.1416; neighbours 10 F at 2.71–3.15 Å, 2 N at 3.25–3.73 Å
Al ×1 at 0.3862 0.4979 0.6422; neighbours 6 F at 1.72–1.91 Å
Al ×1 at 0.8824 0.1176 0.0284; neighbours 6 F at 1.73–1.85 Å
Al ×1 at 0.7620 0.3709 0.3116; neighbours 1 H at 1.57 Å, 5 F at 1.79–1.91 Å
Al ×1 at 0.8922 0.9979 0.6444; neighbours 6 F at 1.71–1.86 Å
Al ×1 at 0.3810 0.6159 0.0239; neighbours 6 F at 1.71–1.86 Å
Al ×1 at 0.2827 0.8795 0.3284; neighbours 5 F at 1.64–1.81 Å
H ×1 at 0.2847 0.1713 0.7463; neighbours 1 N at 1.03 Å
H ×1 at 0.3535 0.8215 0.9126; neighbours 1 N at 1.03 Å
H ×1 at 0.0057 0.3153 0.4903; neighbours 1 N at 1.04 Å
H ×1 at 0.8447 0.5538 0.8835
H ×1 at 0.3651 0.0337 0.8620; neighbours 1 N at 1.03 Å
H ×1 at 0.2347 0.1247 0.9234; neighbours 1 N at 1.02 Å
H ×1 at 0.8120 0.5635 0.8530
H ×1 at 0.6569 0.7661 0.7190
H ×1 at 0.5651 0.0820 0.9208; neighbours 1 N at 1.03 Å
H ×1 at 0.5557 0.4083 0.4242; neighbours 1 F at 0.94 Å
H ×1 at 0.7340 0.3853 0.3769; neighbours 1 Al at 1.57 Å
H ×1 at 0.3448 0.0899 0.5388; neighbours 1 N at 1.02 Å
H ×1 at 0.3607 0.7594 0.5339; neighbours 1 N at 1.02 Å
H ×1 at 0.4154 0.9204 0.4779; neighbours 1 N at 1.02 Å
H ×1 at 0.6387 0.9447 0.5328; neighbours 1 N at 1.03 Å
H ×1 at 0.3070 0.7191 0.1443; neighbours 1 F at 1.01 Å
H ×1 at 0.5790 0.8470 0.2156; neighbours 1 N at 1.01 Å
H ×1 at 0.8274 0.6416 0.2141; neighbours 1 N at 1.03 Å
H ×1 at 0.7927 0.8503 0.1634; neighbours 1 N at 1.02 Å
H ×1 at 0.8826 0.9705 0.2286; neighbours 1 N at 1.02 Å
N ×1 at 0.3226 0.1275 0.7871; neighbours 1 H at 1.03 Å
N ×1 at 0.9275 0.1558 0.4638; neighbours 1 H at 1.04 Å
N ×1 at 0.3798 0.0145 0.9044; neighbours 4 H at 1.02 Å
N ×1 at 0.4389 0.9285 0.5206; neighbours 4 H at 1.02 Å
N ×1 at 0.7714 0.8270 0.2049; neighbours 4 H at 1.01 Å, 2 Rb at 3.25–3.73 Å
F ×1 at 0.3229 0.5410 0.9533; neighbours 1 Al at 1.71 Å
F ×1 at 0.8099 0.9559 0.7166; neighbours 1 Al at 1.83 Å
F ×1 at 0.1390 0.2701 0.6679; neighbours 2 Al at 1.85 Å
F ×1 at 0.6253 0.2364 0.6423; neighbours 2 Al at 1.81–1.82 Å
F ×1 at 0.2921 0.4352 0.5721; neighbours 1 Al at 1.72 Å
F ×1 at 0.3614 0.9263 0.3958; neighbours 1 Al at 1.64 Å
F ×1 at 0.8897 0.1403 0.9569; neighbours 1 Al at 1.73 Å
F ×1 at 0.4901 0.1051 0.2952; neighbours 2 Al at 1.80–1.90 Å
F ×1 at 0.5180 0.6016 0.7175; neighbours 1 Al at 1.91 Å
F ×1 at 0.0173 0.0973 0.3107; neighbours 2 Al at 1.81–1.91 Å
F ×1 at 0.1577 0.7649 0.6541; neighbours 2 Al at 1.80–1.82 Å
F ×1 at 0.7909 0.3436 0.2370; neighbours 1 Al at 1.79 Å, 1 Rb at 2.98 Å
F ×1 at 0.6451 0.7286 0.6256; neighbours 2 Al at 1.81–1.83 Å
F ×1 at 0.8764 0.0966 0.1028; neighbours 1 Al at 1.79 Å, 2 Rb at 2.72–2.74 Å
F ×1 at 0.9462 0.0061 0.5744; neighbours 1 Al at 1.71 Å
F ×1 at 0.1061 0.4115 0.0446; neighbours 2 Al at 1.82–1.85 Å, 1 Rb at 2.90 Å
F ×1 at 0.4451 0.4473 0.4543; neighbours 1 H at 0.94 Å
F ×1 at 0.5936 0.3335 0.0335; neighbours 2 Al at 1.83 Å, 1 Rb at 2.93 Å
F ×1 at 0.5096 0.6334 0.3005; neighbours 2 Al at 1.81–1.88 Å
F ×1 at 0.0340 0.6247 0.3148; neighbours 2 Al at 1.77–1.85 Å
F ×1 at 0.2364 0.7346 0.1831; neighbours 1 H at 1.01 Å, 2 Rb at 2.81–2.87 Å
F ×1 at 0.4492 0.7009 0.1009; neighbours 1 Al at 1.86 Å, 2 Rb at 2.71–2.78 Å
F ×1 at 0.1745 0.9069 0.0280; neighbours 2 Al at 1.82 Å, 1 Rb at 3.15 Å
F ×1 at 0.6652 0.8264 0.0158; neighbours 2 Al at 1.79–1.81 Å
Volume 604.5 Å³ per formula unit, formation energy -2.025 eV/atom

---

### AlH15O6F6
Space group P-1 (No. 2), 56 atoms in the conventional cell
Cell: a = 7.896 Å, b = 8.166 Å, c = 8.288 Å, α = 76.80 °, β = 74.04 °, γ = 70.63 °
Al ×1 at 0.5000 0.5000 0.5000; neighbours 6 F at 1.80 Å
Al ×1 at 0.0000 0.0000 0.0000; neighbours 6 F at 1.80 Å
H ×2 at 0.9555 0.2932 0.1724; neighbours 1 O at 1.00 Å
H ×2 at 0.1959 0.9529 0.2784; neighbours 1 O at 1.00 Å
H ×2 at 0.2916 0.2025 0.9311; neighbours 1 O at 0.97 Å
H ×2 at 0.4707 0.6757 0.7857; neighbours 1 O at 1.00 Å
H ×2 at 0.8098 0.4404 0.6834; neighbours 1 O at 0.97 Å
H ×2 at 0.7062 0.7876 0.4483; neighbours 1 O at 0.97 Å
H ×2 at 0.8809 0.3502 0.3656; neighbours 1 O at 1.00 Å
H ×2 at 0.3836 0.8608 0.3595; neighbours 1 O at 1.00 Å
H ×2 at 0.3531 0.3755 0.8629; neighbours 1 O at 0.97 Å
H ×2 at 0.3806 0.8687 0.8561; neighbours 1 O at 1.00 Å
H ×2 at 0.8564 0.3756 0.8649; neighbours 1 O at 0.97 Å
H ×2 at 0.8770 0.8611 0.3640; neighbours 1 O at 0.97 Å
H ×2 at 0.0675 0.4026 0.2442; neighbours 1 O at 1.04 Å
H ×2 at 0.2522 0.0589 0.4037; neighbours 1 O at 1.04 Å
H ×2 at 0.5766 0.7376 0.9060; neighbours 1 O at 1.03 Å
O ×2 at 0.9895 0.3149 0.2714; neighbours 3 H at 1.00–1.04 Å
O ×2 at 0.2972 0.9724 0.3158; neighbours 3 H at 1.00–1.04 Å
O ×2 at 0.3123 0.2995 0.9647; neighbours 2 H at 0.97 Å
O ×2 at 0.4955 0.7750 0.8181; neighbours 3 H at 1.00–1.03 Å
O ×2 at 0.8254 0.4781 0.7801; neighbours 2 H at 0.97 Å
O ×2 at 0.8008 0.8251 0.4715; neighbours 2 H at 0.97 Å
F ×2 at 0.7358 0.4048 0.5202; neighbours 1 Al at 1.80 Å
F ×2 at 0.5355 0.7146 0.4262; neighbours 1 Al at 1.81 Å
F ×2 at 0.4302 0.5409 0.7169; neighbours 1 Al at 1.80 Å
F ×2 at 0.2273 0.0259 0.9115; neighbours 1 Al at 1.81 Å
F ×2 at 0.9126 0.2252 0.0367; neighbours 1 Al at 1.80 Å
F ×2 at 0.0499 0.9300 0.2094; neighbours 1 Al at 1.81 Å
Volume 239.6 Å³ per formula unit, formation energy -1.664 eV/atom

---

### Al3H14P2O15F3
Space group P-1 (No. 2), 74 atoms in the conventional cell
Cell: a = 6.994 Å, b = 9.295 Å, c = 10.085 Å, α = 95.78 °, β = 97.80 °, γ = 100.62 °
Al ×2 at 0.3823 0.3189 0.1511; neighbours 1 F at 1.82 Å, 5 O at 1.82–1.99 Å
Al ×2 at 0.8235 0.5550 0.2952; neighbours 4 O at 1.83–1.96 Å, 2 F at 1.83 Å
Al ×2 at 0.2940 0.7723 0.3742; neighbours 2 F at 1.81–1.83 Å, 4 O at 1.82–1.92 Å
P ×2 at 0.4688 0.6634 0.1284; neighbours 4 O at 1.51–1.54 Å
P ×2 at 0.1961 0.4313 0.3984; neighbours 4 O at 1.51–1.54 Å
H ×2 at 0.1350 0.2496 0.9323; neighbours 1 O at 0.97 Å
H ×2 at 0.0039 0.1805 0.0364; neighbours 1 O at 0.99 Å
H ×2 at 0.3418 0.0455 0.0920; neighbours 1 O at 0.98 Å
H ×2 at 0.3547 0.0693 0.2486; neighbours 1 O at 0.97 Å
H ×2 at 0.8103 0.4943 0.0364; neighbours 1 O at 0.98 Å
H ×2 at 0.9734 0.4199 0.1114; neighbours 1 O at 0.96 Å
H ×2 at 0.6201 0.9084 0.5205; neighbours 1 O at 0.97 Å
H ×2 at 0.6369 0.7511 0.4539; neighbours 1 O at 0.99 Å
H ×2 at 0.1979 0.8928 0.5980; neighbours 1 O at 0.98 Å
H ×2 at 0.1758 0.7207 0.5928; neighbours 1 O at 0.98 Å
H ×2 at 0.6863 0.1558 0.0456; neighbours 1 O at 0.98 Å
H ×2 at 0.7913 0.0532 0.1342; neighbours 1 O at 0.98 Å
H ×2 at 0.7979 0.8819 0.2855; neighbours 1 O at 0.97 Å
H ×2 at 0.0101 0.9731 0.3111; neighbours 1 O at 0.97 Å
O ×2 at 0.3549 0.5025 0.1014; neighbours 1 P at 1.54 Å, 1 Al at 1.86 Å
O ×2 at 0.5127 0.2779 0.0069; neighbours 1 P at 1.53 Å, 1 Al at 1.86 Å
O ×2 at 0.2506 0.3211 0.2948; neighbours 1 P at 1.52 Å, 1 Al at 1.82 Å
O ×2 at 0.1282 0.2469 0.0273; neighbours 2 H at 0.97–0.99 Å, 1 Al at 1.99 Å
O ×2 at 0.3967 0.1168 0.1728; neighbours 2 H at 0.97 Å, 1 Al at 1.93 Å
O ×2 at 0.6770 0.6722 0.2048; neighbours 1 P at 1.54 Å, 1 Al at 1.85 Å
O ×2 at 0.9743 0.4292 0.3620; neighbours 1 P at 1.54 Å, 1 Al at 1.83 Å
O ×2 at 0.7684 0.6218 0.4624; neighbours 1 P at 1.54 Å, 1 Al at 1.85 Å
O ×2 at 0.9003 0.4977 0.1211; neighbours 2 H at 0.96–0.98 Å, 1 Al at 1.96 Å
O ×2 at 0.3547 0.7594 0.2028; neighbours 1 P at 1.51 Å, 1 Al at 1.83 Å
O ×2 at 0.3146 0.5854 0.4015; neighbours 1 P at 1.51 Å, 1 Al at 1.82 Å
O ×2 at 0.5686 0.8344 0.4422; neighbours 2 H at 0.97–0.99 Å, 1 Al at 1.91 Å
O ×2 at 0.2402 0.8071 0.5556; neighbours 2 H at 0.98 Å, 1 Al at 1.92 Å
O ×2 at 0.7791 0.0889 0.0462; neighbours 2 H at 0.98 Å
O ×2 at 0.8735 0.9811 0.2879; neighbours 2 H at 0.97 Å
F ×2 at 0.6155 0.3975 0.2590; neighbours 2 Al at 1.82–1.83 Å
F ×2 at 0.0304 0.7127 0.3127; neighbours 2 Al at 1.83 Å
F ×2 at 0.2675 0.9607 0.3621; neighbours 1 Al at 1.81 Å
Volume 316.5 Å³ per formula unit, formation energy -2.053 eV/atom

---

### PbAlH2O2F3
Space group P-1 (No. 2), 18 atoms in the conventional cell
Cell: a = 5.029 Å, b = 6.219 Å, c = 6.786 Å, α = 104.52 °, β = 90.54 °, γ = 107.63 °
Al ×2 at 0.1645 0.1893 0.6723; neighbours 3 F at 1.78–1.80 Å, 3 O at 1.90–1.92 Å
H ×2 at 0.7339 0.1856 0.4706; neighbours 1 O at 0.97 Å
H ×2 at 0.7277 0.1413 0.8566; neighbours 1 O at 0.98 Å
Pb ×2 at 0.8001 0.6915 0.8090; neighbours 3 O at 2.38–2.53 Å, 4 F at 2.54–2.90 Å
O ×2 at 0.9018 0.1388 0.4483; neighbours 1 H at 0.97 Å, 2 Al at 1.90–1.92 Å, 1 Pb at 2.53 Å
O ×2 at 0.9008 0.1017 0.8585; neighbours 1 H at 0.98 Å, 1 Al at 1.90 Å, 2 Pb at 2.38–2.51 Å
F ×2 at 0.4245 0.2026 0.8626; neighbours 1 Al at 1.80 Å, 1 Pb at 2.54 Å
F ×2 at 0.4391 0.2592 0.5077; neighbours 1 Al at 1.80 Å, 1 Pb at 2.58 Å
F ×2 at 0.1941 0.4901 0.7704; neighbours 1 Al at 1.78 Å, 2 Pb at 2.63–2.90 Å
Volume 97.5 Å³ per formula unit, formation energy -2.420 eV/atom

Crystal structures (±0.05 eV per atom)

AlHO2
Space group P1 (No. 1), 8 atoms in the conventional cell
Cell: a = 2.930 Å, b = 3.675 Å, c = 6.965 Å, α = 103.51 °, β = 100.91 °, γ = 90.04 °
Al ×1 at 0.6362 0.1731 0.3304; neighbours 5 O at 1.70–2.25 Å
Al ×1 at 0.3004 0.8069 0.6353; neighbours 6 O at 1.85–1.97 Å
H ×1 at 0.6528 0.3511 0.7308; neighbours 1 O at 0.98 Å
H ×1 at 0.9684 0.9683 0.9637; neighbours 1 O at 1.00 Å
O ×1 at 0.3768 0.3010 0.6226; neighbours 1 H at 0.98 Å, 3 Al at 1.85–2.25 Å
O ×1 at 0.7299 0.7219 0.4447; neighbours 4 Al at 1.90–2.00 Å
O ×1 at 0.0791 0.1128 0.1987; neighbours 2 Al at 1.70 Å
O ×1 at 0.8933 0.8832 0.8130; neighbours 1 H at 1.00 Å, 2 Al at 1.85–1.91 Å
Volume 35.8 Å³ per formula unit, formation energy -9.76 eV per formula unit

Cs3SbBr6
Space group Fm-3m (No. 225), 40 atoms in the conventional cell
Cell: a = 12.105 Å
Cs ×8 at 0.7500 0.7500 0.7500; neighbours 12 Br at 4.29 Å
Cs ×4 at 0.0000 0.0000 0.5000; neighbours 6 Br at 3.29 Å
Sb ×4 at 0.5000 0.5000 0.0000; neighbours 6 Br at 2.76 Å
Br ×24 at 0.7281 0.0000 0.5000; neighbours 1 Sb at 2.76 Å, 5 Cs at 3.29–4.29 Å
Volume 443.5 Å³ per formula unit, formation energy -14.48 eV per formula unit
Same arrangement of atoms: K3InBr6, Ba3WO6, Rb3YCl6, Rb3AsF6

CuSe3I
Space group R-3m (No. 166), 90 atoms in the conventional cell
Cell: a = 13.977 Å, c = 14.038 Å
Cu ×18 at 0.1649 0.3299 0.7256; neighbours 2 Se at 2.44 Å, 2 I at 2.63 Å
Se ×18 at 0.9125 0.8250 0.6951; neighbours 2 Se at 2.36 Å
Se ×18 at 0.2473 0.4946 0.6254; neighbours 2 Se at 2.38 Å, 1 Cu at 2.44 Å
Se ×18 at 0.0860 0.1720 0.6181; neighbours 2 Se at 2.36 Å, 1 Cu at 2.44 Å
I ×18 at 0.3462 0.3462 0.5000; neighbours 2 Cu at 2.63 Å
Volume 131.9 Å³ per formula unit, formation energy -0.88 eV per formula unit